# Relaxed crystal structures (computed, from a machine-learned potential, ±0.03 eV/atom)

ZnSn3P3O13
Space group P2_1 (No. 4), 40 atoms in the conventional cell
Cell: a = 8.723 Å, b = 6.321 Å, c = 10.532 Å, β = 92.72 °
Zn ×2; neighbours 4 O at 1.96–2.17 Å
Sn ×2; neighbours 6 O at 1.92–2.30 Å
Sn ×2; neighbours 5 O at 2.04–2.81 Å
Sn ×2; neighbours 3 O at 1.99–2.38 Å
P ×2; neighbours 4 O at 1.53–1.55 Å
P ×2; neighbours 4 O at 1.50–1.59 Å
P ×2; neighbours 4 O at 1.52–1.56 Å
O ×2; neighbours 1 P at 1.55 Å, 2 Sn at 2.05–2.81 Å
O ×2; neighbours 1 P at 1.53 Å, 1 Sn at 2.11 Å
O ×2; neighbours 1 P at 1.53 Å, 1 Sn at 2.08 Å
O ×2; neighbours 1 P at 1.55 Å, 1 Zn at 2.17 Å, 1 Sn at 2.38 Å
O ×2; neighbours 1 P at 1.55 Å, 1 Sn at 2.00 Å
O ×2; neighbours 2 Sn at 1.92–1.99 Å
O ×2; neighbours 1 P at 1.53 Å, 1 Sn at 2.04 Å
O ×2; neighbours 1 P at 1.59 Å, 1 Zn at 2.10 Å, 1 Sn at 2.16 Å
O ×2; neighbours 1 P at 1.56 Å, 1 Zn at 1.96 Å, 1 Sn at 2.30 Å
O ×2; neighbours 1 P at 1.52 Å, 1 Zn at 1.98 Å
O ×2; neighbours 1 P at 1.53 Å, 1 Sn at 2.06 Å
O ×2; neighbours 1 P at 1.50 Å, 1 Sn at 2.00 Å
O ×2; neighbours 1 P at 1.51 Å, 1 Sn at 2.11 Å
Volume 290.0 Å³ per formula unit, formation energy -2.027 eV/atom

Sr5P3O14
Space group P-1 (No. 2), 44 atoms in the conventional cell
Cell: a = 7.274 Å, b = 9.693 Å, c = 9.703 Å, α = 60.05 °, β = 89.95 °, γ = 89.90 °
Sr ×2; neighbours 9 O at 2.55–2.87 Å
Sr ×2; neighbours 9 O at 2.56–2.87 Å
Sr ×2; neighbours 8 O at 2.46–2.75 Å
Sr ×2; neighbours 8 O at 2.46–2.75 Å
Sr ×2; neighbours 8 O at 2.46–2.74 Å
P ×2; neighbours 4 O at 1.54 Å
P ×2; neighbours 4 O at 1.54 Å
P ×2; neighbours 4 O at 1.54 Å
O ×2; neighbours 1 P at 1.54 Å, 3 Sr at 2.54–2.86 Å
O ×2; neighbours 1 P at 1.54 Å, 3 Sr at 2.52–2.87 Å
O ×2; neighbours 1 P at 1.54 Å, 3 Sr at 2.53–2.86 Å
O ×2; neighbours 1 P at 1.54 Å, 3 Sr at 2.53–2.86 Å
O ×2; neighbours 1 P at 1.54 Å, 3 Sr at 2.53–2.87 Å
O ×2; neighbours 1 P at 1.54 Å, 3 Sr at 2.53–2.87 Å
O ×2; neighbours 1 P at 1.54 Å, 3 Sr at 2.46–2.57 Å
O ×2; neighbours 1 P at 1.54 Å, 3 Sr at 2.46–2.57 Å
O ×2; neighbours 1 P at 1.54 Å, 3 Sr at 2.46–2.57 Å
O ×2; neighbours 1 O at 1.32 Å, 3 Sr at 2.64–2.75 Å
O ×2; neighbours 1 O at 1.32 Å, 3 Sr at 2.64–2.75 Å
O ×2; neighbours 1 P at 1.54 Å, 3 Sr at 2.56–2.75 Å
O ×2; neighbours 1 P at 1.54 Å, 3 Sr at 2.55–2.75 Å
O ×2; neighbours 1 P at 1.54 Å, 3 Sr at 2.56–2.74 Å
Volume 296.4 Å³ per formula unit, formation energy -3.088 eV/atom

Sr10P6O25
Space group P3 (No. 143), 41 atoms in the conventional cell
Cell: a = 9.677 Å, c = 7.203 Å
Sr ×1; neighbours 9 O at 2.46–3.32 Å
Sr ×1; neighbours 9 O at 2.57–2.65 Å
Sr ×1; neighbours 9 O at 2.50–3.06 Å
Sr ×1; neighbours 9 O at 2.55–2.69 Å
Sr ×3; neighbours 8 O at 2.39–3.22 Å
Sr ×3; neighbours 7 O at 2.45–3.11 Å
P ×3; neighbours 4 O at 1.54 Å
P ×3; neighbours 4 O at 1.54 Å
O ×3; neighbours 1 P at 1.54 Å, 4 Sr at 2.53–3.22 Å
O ×3; neighbours 1 P at 1.54 Å, 3 Sr at 2.50–2.68 Å
O ×3; neighbours 1 P at 1.54 Å, 4 Sr at 2.54–3.32 Å
O ×3; neighbours 1 P at 1.54 Å, 3 Sr at 2.45–2.71 Å
O ×3; neighbours 1 P at 1.54 Å, 3 Sr at 2.50–2.65 Å
O ×3; neighbours 1 P at 1.54 Å, 3 Sr at 2.48–2.69 Å
O ×3; neighbours 1 P at 1.54 Å, 3 Sr at 2.46–2.79 Å
O ×3; neighbours 1 P at 1.54 Å, 3 Sr at 2.53–2.66 Å
O ×1; neighbours 3 Sr at 2.39 Å
Volume 584.1 Å³ per formula unit, formation energy -3.266 eV/atom


# Relaxed crystal structures (±0.03 eV per atom)

### SrP2O6
Space group P2_1 (No. 4), 72 atoms in the conventional cell
Cell: a = 7.332 Å, b = 18.590 Å, c = 7.337 Å, β = 90.04 °
Sr ×2 at 0.5057 0.2686 0.4911
Sr ×2 at 0.4935 0.8934 0.0085
Sr ×2 at 0.9907 0.0188 0.0074
Sr ×2 at 0.9925 0.6449 0.4915
P ×2 at 0.4545 0.2224 0.9857
P ×2 at 0.0549 0.1927 0.9893
P ×2 at 0.9902 0.8170 0.5539
P ×2 at 0.9480 0.9715 0.4867
P ×2 at 0.4537 0.4416 0.5123
P ×2 at 0.5094 0.0669 0.9518
P ×2 at 0.9900 0.8477 0.9526
P ×2 at 0.4871 0.5967 0.4490
O ×2 at 0.0340 0.6456 0.1486
O ×2 at 0.0620 0.1644 0.1778
O ×2 at 0.6724 0.1275 0.4544
O ×2 at 0.4570 0.0194 0.4770
O ×2 at 0.9584 0.2693 0.9789
O ×2 at 0.3201 0.0393 0.9499
O ×2 at 0.3459 0.1419 0.5503
O ×2 at 0.9475 0.0013 0.6738
O ×2 at 0.2529 0.2096 0.9142
O ×2 at 0.4781 0.6445 0.9573
O ×2 at 0.4580 0.8955 0.3476
O ×2 at 0.5447 0.9127 0.6759
O ×2 at 0.0421 0.8944 0.4775
O ×2 at 0.8403 0.3914 0.0484
O ×2 at 0.4447 0.7523 0.1720
O ×2 at 0.1659 0.2839 0.5440
O ×2 at 0.0336 0.0178 0.3453
O ×2 at 0.1594 0.7731 0.5589
O ×2 at 0.7476 0.9552 0.4176
O ×2 at 0.6474 0.0203 0.0416
O ×2 at 0.4175 0.5811 0.2482
O ×2 at 0.1653 0.3797 0.9466
O ×2 at 0.9165 0.8342 0.7522
O ×2 at 0.4556 0.2675 0.1532
Volume 125.0 Å³ per formula unit, formation energy −25.69 eV per formula unit

---

### SrTiP2O8
Space group C2/m (No. 12), 24 atoms in the conventional cell
Cell: a = 8.039 Å, b = 5.182 Å, c = 7.322 Å, β = 93.61 °
Sr ×2 at 0.5000 0.5000 0.5000
Ti ×2 at 0.0000 0.0000 0.0000
P ×4 at 0.3664 0.0000 0.2181
O ×4 at 0.3055 0.0000 0.4077
O ×8 at 0.4750 0.2425 0.1924
O ×4 at 0.2293 0.0000 0.0632
Volume 152.2 Å³ per formula unit, formation energy −36.33 eV per formula unit

---

### SrTi4P6O24
Space group R-3 (No. 148), 105 atoms in the conventional cell
Cell: a = 8.255 Å, c = 22.568 Å
Sr ×3 at 0.0000 0.0000 0.0000
Ti ×6 at 0.3333 0.6667 0.0212
Ti ×6 at 0.6667 0.3333 0.1839
P ×18 at 0.9499 0.3303 0.0815
O ×18 at 0.4774 0.5920 0.0666
O ×18 at 0.6486 0.1428 0.2428
O ×18 at 0.1828 0.1963 0.1938
O ×18 at 0.7457 0.5530 0.0313
Volume 443.9 Å³ per formula unit, formation energy −101.83 eV per formula unit

---

### SrTiP2O8
Space group C2/c (No. 15), 48 atoms in the conventional cell
Cell: a = 16.384 Å, b = 5.158 Å, c = 8.078 Å, β = 116.50 °
Sr ×4 at 0.5000 0.6852 0.2500
Ti ×4 at 0.2500 0.7500 0.0000
P ×8 at 0.3577 0.2376 0.2432
O ×8 at 0.3350 0.4599 0.1000
O ×8 at 0.3547 0.9769 0.1461
O ×8 at 0.2824 0.2304 0.3060
O ×8 at 0.4517 0.2821 0.3966
Volume 152.8 Å³ per formula unit, formation energy −36.38 eV per formula unit

---

### SrZnTiP2O8
Space group P-1 (No. 2), 26 atoms in the conventional cell
Cell: a = 5.524 Å, b = 6.723 Å, c = 9.338 Å, α = 107.65 °, β = 105.38 °, γ = 96.94 °
Sr ×2 at 0.7913 0.2599 0.0508
Ti ×2 at 0.9350 0.6886 0.5534
Zn ×2 at 0.6419 0.2507 0.6417
P ×2 at 0.8390 0.8140 0.2280
P ×2 at 0.4428 0.2736 0.2956
O ×2 at 0.0977 0.3383 0.9075
O ×2 at 0.5546 0.7419 0.2137
O ×2 at 0.1089 0.9551 0.7648
O ×2 at 0.7515 0.5748 0.6962
O ×2 at 0.5814 0.8345 0.5812
O ×2 at 0.6209 0.8791 0.8707
O ×2 at 0.0249 0.8025 0.3832
O ×2 at 0.7165 0.4127 0.3531
Volume 155.4 Å³ per formula unit, formation energy −35.40 eV per formula unit

---

### SrVP2O8
Space group P-1 (No. 2), 24 atoms in the conventional cell
Cell: a = 5.575 Å, b = 6.780 Å, c = 8.963 Å, α = 109.64 °, β = 101.15 °, γ = 98.77 °
Sr ×2 at 0.2571 0.7721 0.0498
V ×2 at 0.6760 0.8311 0.5564
P ×2 at 0.3965 0.4330 0.2303
P ×2 at 0.8512 0.0306 0.3068
O ×2 at 0.8441 0.5719 0.8812
O ×2 at 0.6225 0.4742 0.1705
O ×2 at 0.6300 0.7881 0.7396
O ×2 at 0.9412 0.0980 0.6937
O ×2 at 0.9719 0.7435 0.5671
O ×2 at 0.2681 0.9818 0.8610
O ×2 at 0.4279 0.6077 0.4040
O ×2 at 0.6429 0.9670 0.3873
Volume 152.1 Å³ per formula unit, formation energy −32.27 eV per formula unit